# Relaxed crystal structure (computed, ±0.7 kcal/mol per atom)

### SrZrO3
Space group P4/mbm (No. 127), 10 atoms in the conventional cell
Cell: a = 5.747 Å, c = 4.167 Å
Sr ×2 at 0.5000 0.0000 0.0000; neighbours 12 O at 2.61–3.25 Å
Zr ×2 at 0.0000 0.0000 0.5000; neighbours 6 O at 2.08 Å
O ×2 at 0.0000 0.0000 0.0000; neighbours 2 Zr at 2.08 Å, 4 Sr at 2.87 Å
O ×4 at 0.3062 0.1938 0.5000; neighbours 2 Zr at 2.08 Å, 4 Sr at 2.61–3.25 Å
Volume 68.8 Å³ per formula unit, formation energy -421 kcal/mol